Relaxed crystal structures (calculated, ±0.05 eV per atom)

Hf9Mo4S
Space group P6_3/mmc (No. 194), 28 atoms in the conventional cell
Cell: a = 8.657 Å, c = 8.464 Å
Hf ×12 at 0.8026 0.6051 0.9485; neighbours 1 S at 2.64 Å, 4 Mo at 2.87–3.07 Å
Hf ×6 at 0.4562 0.9124 0.7500; neighbours 2 Mo at 2.90 Å, 1 S at 3.16 Å
Mo ×6 at 0.1105 0.2209 0.7500; neighbours 4 Mo at 2.69–2.87 Å, 8 Hf at 2.87–3.07 Å
Mo ×2 at 0.0000 0.0000 0.0000; neighbours 6 Mo at 2.69 Å, 6 Hf at 2.99 Å
S ×2 at 0.6667 0.3333 0.7500; neighbours 9 Hf at 2.64–3.16 Å
Volume 274.7 Å³ per formula unit, formation energy -4.50 eV per formula unit
Same arrangement of atoms: Hf9Re4S, Hf9W4S

Hf15Mo11Se2
Space group Amm2 (No. 38), 56 atoms in the conventional cell
Cell: a = 8.583 Å, b = 8.670 Å, c = 14.609 Å
Hf ×8 at 0.2104 0.2034 0.5992; neighbours 1 Se at 2.68 Å, 6 Mo at 2.82–3.14 Å, 5 Hf at 3.00–3.37 Å
Hf ×4 at 0.2118 0.0000 0.7960; neighbours 1 Se at 2.68 Å, 7 Mo at 2.78–3.86 Å, 7 Hf at 3.08–3.64 Å
Hf ×8 at 0.3024 0.7941 0.4010; neighbours 1 Se at 2.65 Å, 6 Mo at 2.89–3.74 Å, 7 Hf at 3.00–3.57 Å
Hf ×4 at 0.3034 0.0000 0.1949; neighbours 1 Se at 2.65 Å, 6 Mo at 2.90–3.27 Å, 7 Hf at 3.03–3.50 Å
Hf ×4 at 0.0000 0.1872 0.2693; neighbours 2 Mo at 2.84–2.86 Å, 1 Se at 3.14 Å, 10 Hf at 3.19–3.29 Å
Hf ×2 at 0.0000 0.0000 0.4572; neighbours 2 Mo at 2.92 Å, 1 Se at 2.97 Å, 10 Hf at 3.19–3.27 Å
Mo ×4 at 0.2524 0.0000 0.9973; neighbours 6 Mo at 2.68–2.71 Å, 6 Hf at 2.92–2.99 Å
Mo ×4 at 0.0000 0.6642 0.4426; neighbours 4 Mo at 2.71–2.85 Å, 8 Hf at 2.84–3.15 Å
Mo ×2 at 0.0000 0.0000 0.1079; neighbours 4 Mo at 2.70–2.80 Å, 8 Hf at 2.86–3.14 Å
Mo ×4 at 0.5000 0.3364 0.5538; neighbours 6 Mo at 2.68–2.97 Å, 6 Hf at 2.82–3.02 Å
Mo ×2 at 0.5000 0.0000 0.8833; neighbours 6 Mo at 2.70–2.87 Å, 6 Hf at 2.78–3.07 Å
Mo ×4 at 0.5000 0.8195 0.7248; neighbours 4 Mo at 2.48–3.13 Å, 8 Hf at 3.10–3.27 Å, 1 Se at 3.20 Å
Mo ×2 at 0.5000 0.0000 0.5933; neighbours 4 Mo at 2.48–2.97 Å, 10 Hf at 3.05–3.86 Å
Se ×2 at 0.0000 0.0000 0.6608; neighbours 9 Hf at 2.68–3.14 Å
Se ×2 at 0.5000 0.0000 0.3349; neighbours 6 Hf at 2.65 Å, 2 Mo at 3.20 Å
Volume 543.5 Å³ per formula unit, formation energy -4.45 eV per formula unit

HfMoSe
Space group Imm2 (No. 44), 6 atoms in the conventional cell
Cell: a = 3.234 Å, b = 4.101 Å, c = 8.560 Å
Hf ×2 at 0.0000 0.5000 0.7494; neighbours 4 Se at 2.79–2.88 Å
Mo ×2 at 0.0000 0.0000 0.9783; neighbours 4 Se at 2.64 Å
Se ×2 at 0.0000 0.0000 0.5275; neighbours 4 Mo at 2.64 Å, 4 Hf at 2.79–2.88 Å
Volume 56.8 Å³ per formula unit, formation energy 0.21 eV per formula unit

Hf2Mo3Si
Space group P6_3/mmc (No. 194), 12 atoms in the conventional cell
Cell: a = 5.263 Å, c = 8.546 Å
Hf ×4 at 0.6667 0.3333 0.9368; neighbours 9 Mo at 3.06–3.08 Å, 3 Si at 3.09 Å, 4 Hf at 3.19–3.22 Å
Si ×2 at 0.0000 0.0000 0.0000; neighbours 6 Mo at 2.64 Å, 6 Hf at 3.09 Å
Mo ×6 at 0.1706 0.3412 0.7500; neighbours 4 Mo at 2.57–2.69 Å, 2 Si at 2.64 Å, 6 Hf at 3.06–3.08 Å
Volume 102.5 Å³ per formula unit, formation energy -2.07 eV per formula unit
Same arrangement of atoms: Na2LiAu3, Zr2Fe3Si, Sc2Mn3Si, Ta2V3Ge